# Relaxed crystal structures (computed, machine-learned potential, ±6 kJ/mol per atom)

### Ir2OsN10Cl10
Space group P-1 (No. 2), 23 atoms in the conventional cell
Cell: a = 5.737 Å, b = 6.213 Å, c = 13.835 Å, α = 96.29 °, β = 99.85 °, γ = 101.43 °
Ir ×2; neighbours 5 N at 1.67–2.41 Å, 2 Cl at 2.33–2.74 Å
Os ×1; neighbours 6 Cl at 2.29–2.32 Å
N ×2; neighbours 1 Ir at 1.95 Å
N ×2; neighbours 1 Ir at 1.67 Å
N ×2; neighbours 1 Cl at 1.68 Å, 1 Ir at 2.01 Å
N ×2; neighbours 1 Cl at 1.55 Å, 1 Ir at 2.14 Å
N ×2; neighbours 1 Cl at 1.52 Å, 1 Ir at 2.41 Å
Cl ×2; neighbours 1 Os at 2.30 Å
Cl ×2; neighbours 1 Ir at 2.33 Å
Cl ×2; neighbours 1 Os at 2.29 Å
Cl ×2; neighbours 1 N at 1.68 Å, 1 Os at 2.32 Å
Cl ×2; neighbours 2 N at 1.52–1.55 Å, 1 Ir at 2.74 Å
Volume 470.9 Å³ per formula unit, formation energy 2868 kJ/mol

### UPt2Au3
Space group Imm2 (No. 44), 12 atoms in the conventional cell
Cell: a = 5.340 Å, b = 5.420 Å, c = 7.530 Å
U ×2; neighbours 6 Pt at 3.08–3.16 Å, 10 Au at 3.15–3.33 Å
Pt ×4; neighbours 7 Au at 2.67–3.14 Å, 2 Pt at 2.70 Å, 3 U at 3.08–3.16 Å
Au ×4; neighbours 5 Au at 2.66–3.17 Å, 4 Pt at 2.67–2.68 Å, 3 U at 3.15–3.18 Å
Au ×2; neighbours 6 Au at 3.11–3.17 Å, 6 Pt at 3.13 Å, 4 U at 3.24–3.33 Å
Volume 109.0 Å³ per formula unit, formation energy -236 kJ/mol

### CsPr2Ti2NbO10
Space group P4mm (No. 99), 16 atoms in the conventional cell
Cell: a = 3.833 Å, c = 15.231 Å
Cs ×1; neighbours 8 O at 3.07–3.24 Å
Pr ×1; neighbours 12 O at 2.40–3.13 Å
Pr ×1; neighbours 12 O at 2.63–2.71 Å
Ti ×1; neighbours 6 O at 1.84–1.99 Å
Ti ×1; neighbours 6 O at 1.68–2.46 Å
Nb ×1; neighbours 6 O at 1.76–2.29 Å
O ×1; neighbours 2 Ti at 1.84–2.46 Å, 4 Pr at 2.75 Å
O ×1; neighbours 1 Ti at 1.99 Å, 1 Nb at 2.29 Å, 4 Pr at 2.71 Å
O ×2; neighbours 2 Ti at 2.00 Å, 2 Pr at 2.40 Å
O ×2; neighbours 2 Nb at 1.98 Å, 2 Pr at 2.63 Å
O ×1; neighbours 1 Ti at 1.68 Å, 4 Cs at 3.07 Å
O ×1; neighbours 1 Nb at 1.76 Å, 4 Cs at 3.24 Å
O ×2; neighbours 2 Ti at 1.92 Å, 4 Pr at 2.64–3.13 Å
Volume 223.8 Å³ per formula unit, formation energy -5124 kJ/mol
Same arrangement of atoms: RbLa2Ti2NbO10, CsLa2Ti2NbO10, CsNd2Ti2NbO10

### K3Re
Space group I4/mmm (No. 139), 8 atoms in the conventional cell
Cell: a = 6.158 Å, c = 9.257 Å
K ×4; neighbours 4 Re at 3.85 Å, 10 K at 3.85–4.63 Å
K ×2; neighbours 8 K at 3.85 Å, 4 Re at 4.35 Å
Re ×2; neighbours 12 K at 3.85–4.35 Å
Volume 175.5 Å³ per formula unit, formation energy 584 kJ/mol